Crystal structures (calculated, ±1.2 kcal/mol per atom)

### NdPtGa3
Space group I-4m2 (No. 119), 10 atoms in the conventional cell
Cell: a = 4.131 Å, c = 10.778 Å
Nd ×2; neighbours 12 Ga at 3.17–3.40 Å, 4 Pt at 3.40 Å, 4 Nd at 4.13 Å
Ga ×4; neighbours 3 Ga at 2.45–2.54 Å, 2 Pt at 2.54 Å, 4 Nd at 3.17 Å
Ga ×2; neighbours 4 Ga at 2.54 Å, 4 Pt at 2.92 Å, 4 Nd at 3.40 Å
Pt ×2; neighbours 8 Ga at 2.54–2.92 Å, 4 Nd at 3.40 Å
Volume 92.0 Å³ per formula unit, formation energy −94 kcal/mol
Same arrangement of atoms: SmCuGa3, SmPdGa3, EuCuGa3, TbNiGa3

### NdPt3Ga2
Space group P6/mmm (No. 191), 6 atoms in the conventional cell
Cell: a = 5.531 Å, c = 3.975 Å
Nd ×1; neighbours 6 Ga at 3.19 Å, 12 Pt at 3.41 Å, 2 Nd at 3.97 Å
Ga ×2; neighbours 6 Pt at 2.55 Å, 3 Nd at 3.19 Å
Pt ×3; neighbours 4 Ga at 2.55 Å, 4 Pt at 2.77 Å, 4 Nd at 3.41 Å
Volume 105.3 Å³ per formula unit, formation energy −133 kcal/mol
Same arrangement of atoms: EuAg3Al2, PrCo3Ga2, YbCu3Al2, CePt3Al2

### Nd2Ru3Ga9
Space group Cmcm (No. 63), 56 atoms in the conventional cell
Cell: a = 12.840 Å, b = 7.555 Å, c = 9.735 Å
Nd ×8; neighbours 11 Ga at 3.04–3.16 Å, 6 Ru at 3.44–3.52 Å, 3 Nd at 4.17–4.40 Å
Ga ×4; neighbours 2 Ru at 2.63 Å, 6 Ga at 2.72 Å, 2 Nd at 3.06 Å
Ga ×16; neighbours 3 Ru at 2.56–2.58 Å, 5 Ga at 2.73–3.00 Å, 3 Nd at 3.07–3.16 Å
Ga ×8; neighbours 3 Ru at 2.62 Å, 5 Ga at 2.68–2.83 Å, 2 Nd at 3.10 Å
Ga ×8; neighbours 2 Ru at 2.63 Å, 6 Ga at 2.71–2.83 Å, 2 Nd at 3.04–3.09 Å
Ru ×8; neighbours 8 Ga at 2.56–2.63 Å, 4 Nd at 3.44–3.52 Å
Ru ×4; neighbours 8 Ga at 2.58–2.63 Å, 4 Nd at 3.44 Å
Volume 236.1 Å³ per formula unit, formation energy −201 kcal/mol

### Nd4GaSbS9
Space group Aea2 (No. 41), 120 atoms in the conventional cell
Cell: a = 13.668 Å, b = 14.044 Å, c = 14.195 Å
Nd ×8; neighbours 8 S at 2.75–3.68 Å
Nd ×8; neighbours 8 S at 2.75–3.66 Å
Nd ×8; neighbours 8 S at 2.74–3.58 Å
Nd ×8; neighbours 9 S at 2.75–3.71 Å
Ga ×8; neighbours 4 S at 2.28–2.32 Å
Sb ×8; neighbours 4 S at 2.45–2.81 Å
S ×8; neighbours 1 Sb at 2.45 Å, 4 Nd at 2.81–3.48 Å
S ×8; neighbours 2 Sb at 2.45–2.66 Å, 3 Nd at 2.85–3.66 Å
S ×8; neighbours 1 Ga at 2.31 Å, 1 Sb at 2.81 Å, 3 Nd at 2.85–3.71 Å
S ×8; neighbours 1 Ga at 2.29 Å, 3 Nd at 2.88–2.93 Å
S ×4; neighbours 2 Ga at 2.32 Å, 4 Nd at 3.44–3.58 Å
S ×8; neighbours 1 Ga at 2.28 Å, 4 Nd at 2.88–3.68 Å
S ×8; neighbours 4 Nd at 2.75–2.80 Å
S ×8; neighbours 4 Nd at 2.75–2.78 Å
S ×4; neighbours 4 Nd at 2.79–2.96 Å
S ×8; neighbours 4 Nd at 2.74–2.81 Å
Volume 340.6 Å³ per formula unit, formation energy −631 kcal/mol